## Crystal structure (computed, machine-learned potential, ±0.7 kcal/mol per atom)

### NaCaMgAlSi4O12
Space group Pc (No. 7), 40 atoms in the conventional cell
Cell: a = 9.040 Å, b = 7.473 Å, c = 8.477 Å, β = 109.75 °
Na ×2 at 0.1660 0.6228 0.4425; neighbours 4 O at 2.24–2.46 Å
Ca ×2 at 0.1423 0.9189 0.0371; neighbours 6 O at 2.27–2.95 Å
Mg ×2 at 0.7943 0.8524 0.4599; neighbours 5 O at 1.91–2.20 Å
Al ×2 at 0.4165 0.9146 0.4521; neighbours 4 O at 1.70–1.77 Å
Si ×2 at 0.8219 0.7357 0.0694; neighbours 4 O at 1.58–1.66 Å
Si ×2 at 0.6121 0.6441 0.7174; neighbours 4 O at 1.59–1.65 Å
Si ×2 at 0.9588 0.6245 0.7017; neighbours 4 O at 1.57–1.71 Å
Si ×2 at 0.5464 0.2390 0.6793; neighbours 4 O at 1.58–1.65 Å
O ×2 at 0.4235 0.1369 0.5276; neighbours 1 Si at 1.58 Å, 1 Al at 1.77 Å, 1 Ca at 2.60 Å
O ×2 at 0.7646 0.3228 0.1552; neighbours 2 Si at 1.65–1.71 Å, 1 Mg at 2.20 Å
O ×2 at 0.9549 0.5943 0.1697; neighbours 2 Si at 1.61–1.66 Å, 1 Na at 2.46 Å
O ×2 at 0.2244 0.8875 0.3332; neighbours 1 Al at 1.70 Å, 1 Na at 2.32 Å, 2 Ca at 2.38–2.55 Å
O ×2 at 0.7334 0.2037 0.7041; neighbours 2 Si at 1.65 Å, 1 Mg at 2.09 Å
O ×2 at 0.9948 0.2665 0.0563; neighbours 1 Si at 1.60 Å, 1 Mg at 1.93 Å, 1 Na at 2.24 Å, 1 Ca at 2.95 Å
O ×2 at 0.4830 0.2070 0.1404; neighbours 1 Si at 1.59 Å, 1 Al at 1.76 Å
O ×2 at 0.5551 0.8450 0.3590; neighbours 1 Si at 1.62 Å, 1 Al at 1.77 Å, 1 Mg at 2.04 Å
O ×2 at 0.8813 0.0873 0.5096; neighbours 1 Si at 1.58 Å, 1 Mg at 1.91 Å, 1 Ca at 2.29 Å
O ×2 at 0.0683 0.6626 0.8864; neighbours 1 Si at 1.57 Å, 1 Ca at 2.27 Å, 1 Na at 2.30 Å
O ×2 at 0.5220 0.5474 0.1639; neighbours 2 Si at 1.61–1.63 Å
O ×2 at 0.6835 0.6384 0.9201; neighbours 2 Si at 1.62 Å
Volume 269.5 Å³ per formula unit, formation energy -1434 kcal/mol